## Relaxed crystal structure (computed, machine-learned potential, ±0.03 eV/atom)

### K2PdBr3Cl
Space group Amm2 (No. 38), 14 atoms in the conventional cell
Cell: a = 4.156 Å, b = 9.991 Å, c = 10.511 Å
K ×4; neighbours 2 Cl at 3.18 Å, 6 Br at 3.34 Å
Pd ×2; neighbours 1 Cl at 2.33 Å, 3 Br at 2.42–2.44 Å
Br ×2; neighbours 1 Pd at 2.42 Å, 4 K at 3.34 Å
Br ×4; neighbours 1 Pd at 2.44 Å, 4 K at 3.35 Å
Cl ×2; neighbours 1 Pd at 2.33 Å, 4 K at 3.18 Å
Volume 218.2 Å³ per formula unit, formation energy -1.403 eV/atom